# Relaxed crystal structures (calculated, machine-learned potential, ±0.03 eV per atom)

TiSnO4
Space group Cm (No. 8), 36 atoms in the conventional cell
Cell: a = 9.028 Å, b = 6.564 Å, c = 7.298 Å, β = 112.24 °
Ti ×2 at 0.6752 0.0000 0.6875; neighbours 6 O at 1.83–2.14 Å
Ti ×2 at 0.6559 0.0000 0.1799; neighbours 6 O at 1.83–2.22 Å
Ti ×2 at 0.9978 0.0000 0.9974; neighbours 6 O at 1.94–1.98 Å
Sn ×2 at 0.3362 0.0000 0.8332; neighbours 6 O at 2.04 Å
Sn ×2 at 0.3318 0.0000 0.3308; neighbours 6 O at 2.02–2.06 Å
Sn ×2 at 0.9987 0.0000 0.4971; neighbours 6 O at 2.03–2.07 Å
O ×4 at 0.3253 0.3076 0.3248; neighbours 1 Ti at 1.96 Å, 2 Sn at 2.02 Å
O ×4 at 0.6697 0.2976 0.6605; neighbours 1 Ti at 1.96 Å, 2 Sn at 2.04 Å
O ×2 at 0.0942 0.0000 0.2859; neighbours 1 Ti at 1.95 Å, 2 Sn at 2.03 Å
O ×2 at 0.4458 0.0000 0.6338; neighbours 1 Ti at 1.96 Å, 2 Sn at 2.05 Å
O ×2 at 0.7699 0.0000 0.9581; neighbours 3 Ti at 1.83–2.22 Å
O ×2 at 0.9001 0.0000 0.7108; neighbours 2 Ti at 1.94–1.97 Å, 1 Sn at 2.07 Å
O ×2 at 0.5696 0.0000 0.3705; neighbours 2 Ti at 1.83–2.14 Å, 1 Sn at 2.05 Å
O ×2 at 0.2224 0.0000 0.0271; neighbours 1 Ti at 1.96 Å, 2 Sn at 2.04–2.06 Å
O ×4 at 0.5061 0.1980 0.0087; neighbours 2 Ti at 1.95–1.98 Å, 1 Sn at 2.05 Å
Volume 66.7 Å³ per formula unit, formation energy -15.65 eV per formula unit

---

Ti3Sn7O20
Space group Cmmm (No. 65), 60 atoms in the conventional cell
Cell: a = 6.612 Å, b = 6.619 Å, c = 15.589 Å
Ti ×4 at 0.5000 0.0000 0.2995; neighbours 6 O at 1.96 Å
Ti ×2 at 0.0000 0.0000 0.0000; neighbours 6 O at 1.96 Å
Sn ×4 at 0.5000 0.0000 0.9005; neighbours 6 O at 2.04 Å
Sn ×2 at 0.0000 0.5000 0.5000; neighbours 6 O at 2.02–2.06 Å
Sn ×4 at 0.0000 0.0000 0.3977; neighbours 6 O at 2.04 Å
Sn ×4 at 0.0000 0.0000 0.1994; neighbours 6 O at 2.04 Å
O ×8 at 0.0000 0.3090 0.3957; neighbours 1 Ti at 1.96 Å, 2 Sn at 2.05 Å
O ×4 at 0.0000 0.2975 0.0000; neighbours 1 Ti at 1.97 Å, 2 Sn at 2.05 Å
O ×8 at 0.0000 0.3087 0.2032; neighbours 1 Ti at 1.96 Å, 2 Sn at 2.04 Å
O ×8 at 0.8087 0.0000 0.9040; neighbours 1 Ti at 1.96 Å, 2 Sn at 2.04 Å
O ×8 at 0.7975 0.0000 0.7012; neighbours 1 Ti at 1.97 Å, 2 Sn at 2.04 Å
O ×4 at 0.8059 0.0000 0.5000; neighbours 3 Sn at 2.02–2.05 Å
Volume 341.1 Å³ per formula unit, formation energy -70.63 eV per formula unit

---

TiSnO3
Space group P4mm (No. 99), 5 atoms in the conventional cell
Cell: a = 3.813 Å, c = 4.444 Å
Ti ×1 at 0.5000 0.5000 0.5574; neighbours 6 O at 1.71–2.74 Å
Sn ×1 at 0.0000 0.0000 0.1320; neighbours 8 O at 2.33–2.83 Å
O ×2 at 0.0000 0.5000 0.4346; neighbours 2 Ti at 1.98 Å, 2 Sn at 2.33 Å
O ×1 at 0.5000 0.5000 0.9417; neighbours 2 Ti at 1.71–2.74 Å, 4 Sn at 2.83 Å
Volume 64.6 Å³ per formula unit, formation energy -12.47 eV per formula unit